# Crystal structures (calculated, machine-learned potential, ±0.05 eV per atom)

K2VH2OF5
Space group C2/c (No. 15), 44 atoms in the conventional cell
Cell: a = 9.557 Å, b = 7.915 Å, c = 7.844 Å, β = 97.94 °
K ×8 at 0.6997 0.0048 0.0366; neighbours 7 F at 2.64–2.79 Å, 1 O at 3.15 Å
V ×4 at 0.5000 0.2976 0.2500; neighbours 5 F at 1.90–1.96 Å, 1 O at 2.07 Å
H ×8 at 0.5298 0.6284 0.1578; neighbours 1 O at 0.98 Å
O ×4 at 0.5000 0.5594 0.2500; neighbours 2 H at 0.98 Å, 1 V at 2.07 Å, 2 K at 3.15 Å
F ×4 at 0.5000 0.9503 0.7500; neighbours 1 V at 1.96 Å, 4 K at 2.73–2.77 Å
F ×8 at 0.3151 0.6958 0.8139; neighbours 1 V at 1.90 Å, 3 K at 2.66–2.79 Å
F ×8 at 0.4196 0.7041 0.5123; neighbours 1 V at 1.92 Å, 2 K at 2.64–2.70 Å
Volume 146.9 Å³ per formula unit, formation energy -28.94 eV per formula unit

KTi12Se16
Space group P-1 (No. 2), 29 atoms in the conventional cell
Cell: a = 7.128 Å, b = 9.848 Å, c = 10.473 Å, α = 61.95 °, β = 70.10 °, γ = 90.00 °
K ×1 at 0.0000 0.0000 0.0000; neighbours 12 Se at 3.36–4.19 Å
Ti ×2 at 0.3109 0.3595 0.1303; neighbours 6 Se at 2.55–2.64 Å
Ti ×2 at 0.8094 0.3597 0.1298; neighbours 6 Se at 2.55–2.64 Å
Ti ×2 at 0.1185 0.1297 0.5099; neighbours 6 Se at 2.55–2.65 Å
Ti ×2 at 0.6215 0.1304 0.5109; neighbours 6 Se at 2.55–2.64 Å
Ti ×2 at 0.1974 0.5108 0.3587; neighbours 6 Se at 2.55–2.64 Å
Ti ×2 at 0.6934 0.5100 0.3605; neighbours 6 Se at 2.55–2.65 Å
Se ×2 at 0.7240 0.0501 0.3008; neighbours 4 Ti at 2.55–2.64 Å, 1 K at 3.36 Å
Se ×2 at 0.2255 0.0502 0.2985; neighbours 4 Ti at 2.55–2.64 Å, 1 K at 4.18 Å
Se ×2 at 0.5493 0.2986 0.6514; neighbours 4 Ti at 2.55–2.64 Å, 1 K at 4.18 Å
Se ×2 at 0.0498 0.3008 0.6489; neighbours 4 Ti at 2.55–2.65 Å, 1 K at 3.36 Å
Se ×2 at 0.8487 0.6494 0.0504; neighbours 4 Ti at 2.55–2.65 Å, 1 K at 3.36 Å
Se ×2 at 0.3502 0.6509 0.0500; neighbours 4 Ti at 2.55–2.64 Å, 1 K at 4.19 Å
Se ×2 at 0.5418 0.6674 0.6661; neighbours 6 Ti at 2.59 Å
Se ×2 at 0.0414 0.6659 0.6672; neighbours 6 Ti at 2.59 Å
Volume 598.7 Å³ per formula unit, formation energy -40.26 eV per formula unit

Ba5Re3NO18
Space group P6_3cm (No. 185), 54 atoms in the conventional cell
Cell: a = 11.175 Å, c = 7.628 Å
Ba ×6 at 0.2769 0.0000 0.7543; neighbours 12 O at 2.66–3.39 Å
Ba ×4 at 0.3333 0.6667 0.0073; neighbours 9 O at 2.73–2.78 Å
Re ×6 at 0.3941 0.0000 0.3048; neighbours 5 O at 1.74–1.85 Å
N ×2 at 0.0000 0.0000 0.9251; neighbours 3 O at 1.25 Å
O ×6 at 0.0000 0.3008 0.1221; neighbours 1 Re at 1.74 Å, 3 Ba at 2.82–3.39 Å
O ×12 at 0.8714 0.4225 0.7622; neighbours 1 Re at 1.85 Å, 3 Ba at 2.66–2.78 Å
O ×12 at 0.2652 0.3958 0.9475; neighbours 1 Re at 1.81 Å, 3 Ba at 2.73–2.96 Å
O ×6 at 0.8883 0.0000 0.9233; neighbours 1 N at 1.25 Å, 3 Ba at 2.99–3.13 Å
Volume 412.5 Å³ per formula unit, formation energy -60.95 eV per formula unit

Na4Al2Hf2Si3S3O24
Space group P1 (No. 1), 114 atoms in the conventional cell
Cell: a = 8.684 Å, b = 8.705 Å, c = 22.100 Å, α = 89.73 °, β = 88.77 °, γ = 60.67 °
Na: neighbours 4 to 8 O at 2.17–3.05 Å
Hf: neighbours 6 O at 1.91–2.28 Å
Al: neighbours 4 to 6 O at 1.71–2.24 Å
Si: neighbours 4 O at 1.59–1.66 Å
S: neighbours 4 O at 1.44–1.51 Å
O: neighbours 0 to 1 Si at 1.59–1.66 Å, 0 to 1 Al at 1.71–2.24 Å, 0 to 2 Na at 2.17–3.05 Å, 0 to 1 S at 1.44–1.51 Å, 0 to 1 Hf at 1.91–2.28 Å
Volume 485.3 Å³ per formula unit, formation energy -101.13 eV per formula unit

LaMnSbO
Space group P4/nmm (No. 129), 8 atoms in the conventional cell, origin choice 2
Cell: a = 4.235 Å, c = 9.511 Å
La ×2 at 0.7500 0.7500 0.8798; neighbours 4 O at 2.41 Å, 5 Sb at 3.53–4.16 Å, 4 Mn at 4.19 Å
Mn ×2 at 0.7500 0.2500 0.5000; neighbours 4 Sb at 2.74 Å, 4 Mn at 2.99 Å, 4 La at 4.19 Å
Sb ×2 at 0.2500 0.2500 0.6827; neighbours 4 Mn at 2.74 Å, 5 La at 3.53–4.16 Å
O ×2 at 0.2500 0.7500 0.0000; neighbours 4 La at 2.41 Å
Volume 85.3 Å³ per formula unit, formation energy -7.98 eV per formula unit

SiO2
Space group P4_2/mcm (No. 132), 24 atoms in the conventional cell
Cell: a = 8.123 Å, c = 5.485 Å
Si ×8 at 0.3134 0.9312 0.5000; neighbours 4 O at 1.61–1.65 Å
O ×4 at 0.2661 0.7339 0.5000; neighbours 2 Si at 1.65 Å
O ×8 at 0.2357 0.0000 0.2500; neighbours 2 Si at 1.61 Å
O ×4 at 0.0000 0.5000 0.5000; neighbours 2 Si at 1.62 Å
Volume 45.2 Å³ per formula unit, formation energy -8.92 eV per formula unit

K3Mo
Space group Fm-3m (No. 225), 16 atoms in the conventional cell
Cell: a = 9.158 Å
K ×8 at 0.7500 0.7500 0.2500; neighbours 10 K at 3.97–4.58 Å, 4 Mo at 3.97 Å
K ×4 at 0.0000 0.0000 0.5000; neighbours 8 K at 3.97 Å
Mo ×4 at 0.5000 0.5000 0.0000; neighbours 8 K at 3.97 Å
Volume 192.0 Å³ per formula unit, formation energy 4.79 eV per formula unit

Cs2Na4Cu2H4Si12O31
Space group C2/c (No. 15), 220 atoms in the conventional cell
Cell: a = 24.761 Å, b = 7.232 Å, c = 18.086 Å, β = 113.51 °
Cs ×8 at 0.0219 0.2310 0.1182; neighbours 11 O at 3.09–4.01 Å
Na ×8 at 0.2472 0.7604 0.1473; neighbours 6 O at 2.39–2.62 Å
Na ×8 at 0.2830 0.2481 0.1718; neighbours 6 O at 2.35–2.59 Å
Cu ×8 at 0.2387 0.5157 0.9854; neighbours 4 O at 1.91–1.94 Å
Si ×8 at 0.1202 0.5056 0.0057; neighbours 4 O at 1.58–1.64 Å
Si ×8 at 0.1392 0.0831 0.0301; neighbours 4 O at 1.58–1.63 Å
Si ×8 at 0.8666 0.0270 0.1295; neighbours 4 O at 1.58–1.63 Å
Si ×8 at 0.0590 0.7480 0.2408; neighbours 4 O at 1.60 Å
Si ×8 at 0.1130 0.4318 0.3442; neighbours 4 O at 1.58–1.64 Å
Si ×8 at 0.1082 0.7678 0.1206; neighbours 4 O at 1.57–1.65 Å
H ×8 at 0.1892 0.4853 0.2042; neighbours 1 O at 1.00 Å
H ×8 at 0.3263 0.7925 0.3326; neighbours 1 O at 0.96 Å
O ×8 at 0.0538 0.7912 0.1509; neighbours 2 Si at 1.61–1.65 Å, 1 Cs at 3.27 Å
O ×8 at 0.8939 0.9875 0.0628; neighbours 2 Si at 1.63 Å, 1 Cs at 3.41 Å
O ×8 at 0.1184 0.2946 0.0365; neighbours 2 Si at 1.63 Å, 1 Cs at 3.30 Å
O ×4 at 0.0000 0.8148 0.2500; neighbours 2 Si at 1.61 Å, 2 Cs at 4.01 Å
O ×8 at 0.9165 0.4888 0.0924; neighbours 2 Si at 1.64 Å, 1 Cs at 3.09 Å
O ×8 at 0.1099 0.9724 0.0831; neighbours 2 Si at 1.63 Å, 1 Cs at 3.12 Å
O ×8 at 0.1004 0.2126 0.3224; neighbours 2 Si at 1.63 Å, 2 Cs at 3.42–3.60 Å
O ×8 at 0.0709 0.5298 0.2590; neighbours 2 Si at 1.62–1.64 Å, 1 Cs at 3.19 Å
O ×8 at 0.0814 0.6241 0.0441; neighbours 2 Si at 1.63 Å, 2 Cs at 3.20–3.69 Å
O ×8 at 0.8867 0.8618 0.1957; neighbours 2 Si at 1.60–1.62 Å, 1 Na at 2.56 Å
O ×8 at 0.2086 0.0639 0.0640; neighbours 1 Si at 1.58 Å, 1 Cu at 1.94 Å, 2 Na at 2.47–2.62 Å
O ×8 at 0.1802 0.4870 0.3750; neighbours 1 Si at 1.58 Å, 1 Cu at 1.94 Å, 2 Na at 2.39–2.58 Å
O ×8 at 0.2970 0.5334 0.0947; neighbours 1 Si at 1.58 Å, 1 Cu at 1.93 Å, 2 Na at 2.46–2.59 Å
O ×8 at 0.1837 0.5910 0.0297; neighbours 1 Si at 1.58 Å, 1 Cu at 1.91 Å, 1 Na at 2.41 Å
O ×8 at 0.1680 0.7040 0.1885; neighbours 1 Si at 1.57 Å, 2 Na at 2.35–2.39 Å
O ×8 at 0.2968 0.8546 0.2876; neighbours 2 H at 0.96–1.00 Å, 2 Na at 2.43–2.49 Å
Volume 742.5 Å³ per formula unit, formation energy -145.82 eV per formula unit